# Coordination of Sc by Se alone, 35 crystal sites (calculated)

neighbours: 6, 4, 9
share: 77%, 20%, 3%


# Coordination of Si by N alone, 761 crystal sites

neighbours,share
4,99%
other,1%